## Relaxed crystal structure (calculated, ±1.2 kcal/mol per atom)

### MnAu3
Space group Pm-3m (No. 221), 4 atoms in the conventional cell
Cell: a = 4.046 Å
Mn ×1 at 0.5000 0.5000 0.5000
Au ×3 at 0.5000 0.0000 0.0000
Volume 66.2 Å³ per formula unit, formation energy -16 kcal/mol
Same arrangement of atoms: Ac3Ce, Cu3Cd, Ca3Ho, Ag3In


## Crystal structures of MnAu4 (±0.8 kcal/mol)

A) R-3m, 82.6 Å³ per formula unit, relative energy 15.2 kcal/mol; a = 2.902 Å, c = 33.994 Å
   Mn (0.333, 0.667, 0.667): 6 Au at 2.72 Å, 6 Mn at 2.90 Å
   Au (0.000, 0.000, 0.396): 3 Mn at 2.72 Å, 9 Au at 2.89 Å
   Au (0.333, 0.667, 0.466): 12 Au at 2.87–2.90 Å
B) I4/m, 82.3 Å³ per formula unit, relative energy 0.0 kcal/mol; a = 6.415 Å, c = 3.999 Å
   Mn (0.000, 0.000, 0.000): 12 Au at 2.84–2.87 Å
   Au (0.398, 0.797, 0.000): 9 Au at 2.83–2.91 Å, 3 Mn at 2.84–2.87 Å


## Relaxed crystal structures (±0.05 eV/atom)

AuN7O9
Space group Cm (No. 8), 34 atoms in the conventional cell
Cell: a = 6.953 Å, b = 12.468 Å, c = 5.799 Å, β = 97.01 °
Au ×2; neighbours 4 N at 2.04–2.07 Å
N ×4; neighbours 3 O at 1.23 Å
N ×4; neighbours 1 Au at 2.04 Å
N ×4; neighbours 1 Au at 2.07 Å
N ×2; neighbours 3 O at 1.23 Å
O ×4; neighbours 1 N at 1.24 Å
O ×4; neighbours 1 N at 1.24 Å
O ×4; neighbours 1 N at 1.23 Å
O ×2; neighbours 1 N at 1.23 Å
O ×2; neighbours 1 N at 1.23 Å
O ×2; neighbours 1 N at 1.24 Å
Volume 249.5 Å³ per formula unit, formation energy 1.217 eV/atom

AuSi2N3
Space group Cmc2_1 (No. 36), 24 atoms in the conventional cell
Cell: a = 9.504 Å, b = 5.564 Å, c = 4.972 Å
Si ×8; neighbours 4 N at 1.74–1.78 Å
Au ×4; neighbours 2 N at 2.10–2.22 Å
N ×8; neighbours 3 Si at 1.76–1.78 Å
N ×4; neighbours 2 Si at 1.74 Å, 2 Au at 2.10–2.22 Å
Volume 65.7 Å³ per formula unit, formation energy -0.588 eV/atom